# Relaxed crystal structures (computed, machine-learned potential, ±0.03 eV/atom)

### YMoO4F
Space group P2_1/c (No. 14), 28 atoms in the conventional cell
Cell: a = 5.184 Å, b = 12.240 Å, c = 6.612 Å, β = 113.01 °
Y ×4 at 0.3610 0.0504 0.7000
Mo ×4 at 0.0782 0.3563 0.6298
O ×4 at 0.8059 0.7765 0.2918
O ×4 at 0.9955 0.5693 0.1626
O ×4 at 0.3068 0.4353 0.5372
O ×4 at 0.2364 0.8449 0.0925
F ×4 at 0.4549 0.9011 0.5371
Volume 96.5 Å³ per formula unit, formation energy -3.016 eV/atom

---

### Fe10Bi5O24
Space group C2 (No. 5), 156 atoms in the conventional cell
Cell: a = 17.847 Å, b = 12.341 Å, c = 12.648 Å, β = 134.84 °
Fe ×2 at 0.0000 0.7625 0.0000
Fe ×4 at 0.2527 0.6250 0.2534
Fe ×4 at 0.7502 0.8763 0.8774
Fe ×4 at 0.0033 0.8770 0.2526
Fe ×4 at 0.5025 0.8737 0.7563
Fe ×4 at 0.3732 0.1232 0.6234
Fe ×4 at 0.3712 0.6253 0.1189
Fe ×2 at 0.5000 0.9928 0.5000
Fe ×2 at 0.5000 0.7381 0.0000
Fe ×4 at 0.7422 0.6235 0.2496
Fe ×4 at 0.2479 0.3751 0.3752
Fe ×2 at 0.5000 0.5117 0.5000
Bi ×4 at 0.2344 0.8695 0.3521
Bi ×4 at 0.6211 0.1340 0.8867
Bi ×4 at 0.6161 0.6299 0.3605
Bi ×4 at 0.2586 0.8671 0.8808
Bi ×2 at 0.0000 0.7597 0.5000
Bi ×2 at 0.0000 0.4995 0.0000
O ×4 at 0.4710 0.0234 0.7772
O ×4 at 0.0957 0.6580 0.0375
O ×4 at 0.1512 0.9233 0.4301
O ×4 at 0.0624 0.8395 0.1694
O ×4 at 0.6490 0.9213 0.8746
O ×4 at 0.2762 0.5781 0.1277
O ×4 at 0.2852 0.7730 0.2550
O ×4 at 0.7093 0.4780 0.1792
O ×4 at 0.2785 0.0749 0.4292
O ×4 at 0.1459 0.8209 0.9259
O ×4 at 0.1065 0.0836 0.5527
O ×4 at 0.4540 0.9204 0.5541
O ×4 at 0.2786 0.6789 0.9210
O ×4 at 0.4709 0.5238 0.1843
O ×4 at 0.4691 0.7281 0.2558
O ×4 at 0.9705 0.7243 0.6678
O ×4 at 0.9075 0.5818 0.3657
O ×4 at 0.3943 0.6634 0.8281
O ×4 at 0.2814 0.1767 0.6344
O ×4 at 0.9421 0.3421 0.0378
O ×4 at 0.1455 0.3267 0.3683
O ×4 at 0.3066 0.9753 0.7770
O ×4 at 0.0448 0.9048 0.6414
O ×4 at 0.1934 0.7733 0.6622
Volume 493.9 Å³ per formula unit, formation energy -1.395 eV/atom

---

### LiCoP2O7
Space group P1 (No. 1), 44 atoms in the conventional cell
Cell: a = 7.066 Å, b = 8.818 Å, c = 10.882 Å, α = 72.90 °, β = 71.70 °, γ = 78.52 °
Li ×1 at 0.7961 0.9281 0.4864
Li ×1 at 0.6341 0.5709 0.4640
Li ×1 at 0.0790 0.6633 0.9413
Li ×1 at 0.3014 0.0123 0.9710
Co ×1 at 0.8113 0.6514 0.7734
Co ×1 at 0.4750 0.2192 0.7363
Co ×1 at 0.9540 0.8001 0.2061
Co ×1 at 0.9461 0.4183 0.2109
P ×1 at 0.0887 0.5630 0.4571
P ×1 at 0.6684 0.8709 0.9954
P ×1 at 0.4207 0.8579 0.7313
P ×1 at 0.5851 0.2884 0.4513
P ×1 at 0.2988 0.8787 0.4873
P ×1 at 0.3241 0.2188 0.3116
P ×1 at 0.0670 0.3245 0.9472
P ×1 at 0.8293 0.2949 0.7934
O ×1 at 0.8694 0.9448 0.2868
O ×1 at 0.4792 0.2246 0.1864
O ×1 at 0.0313 0.3245 0.6689
O ×1 at 0.1198 0.3124 0.3211
O ×1 at 0.3916 0.0052 0.7833
O ×1 at 0.3877 0.2548 0.4265
O ×1 at 0.4999 0.3725 0.5659
O ×1 at 0.9920 0.2852 0.0981
O ×1 at 0.7448 0.8812 0.1059
O ×1 at 0.9360 0.2234 0.9074
O ×1 at 0.8169 0.7771 0.9011
O ×1 at 0.6400 0.8087 0.6632
O ×1 at 0.0531 0.6645 0.5926
O ×1 at 0.0730 0.8312 0.5196
O ×1 at 0.7076 0.1343 0.4872
O ×1 at 0.6834 0.4164 0.3315
O ×1 at 0.2698 0.0339 0.3818
O ×1 at 0.2797 0.2465 0.9055
O ×1 at 0.7278 0.1663 0.7863
O ×1 at 0.9927 0.6150 0.1395
O ×1 at 0.0276 0.4966 0.8773
O ×1 at 0.3078 0.9278 0.6104
O ×1 at 0.4558 0.7549 0.4458
O ×1 at 0.1807 0.8547 0.1175
O ×1 at 0.7040 0.4513 0.8003
O ×1 at 0.9157 0.6485 0.3941
O ×1 at 0.3164 0.7258 0.8305
O ×1 at 0.9478 0.4215 0.5597
Volume 152.8 Å³ per formula unit, formation energy -1.845 eV/atom